## Relaxed crystal structure (computed, machine-learned potential, ±3 kJ/mol per atom)

MnVO3
Space group Pnma (No. 62), 20 atoms in the conventional cell
Cell: a = 5.203 Å, b = 7.444 Å, c = 5.089 Å
Mn ×4 at 0.5518 0.2500 0.4912; neighbours 8 O at 2.08–2.61 Å
V ×4 at 0.0000 0.0000 0.5000; neighbours 6 O at 1.85–1.99 Å
O ×4 at 0.4515 0.2500 0.8870; neighbours 2 V at 1.96 Å, 2 Mn at 2.08–2.17 Å
O ×8 at 0.2969 0.0586 0.3193; neighbours 2 V at 1.85–1.99 Å, 3 Mn at 2.13–2.61 Å
Volume 49.3 Å³ per formula unit, formation energy -1124 kJ/mol


## Relaxed crystal structures

AgF2
Space group Cmce (No. 64), 12 atoms in the conventional cell
Cell: a = 5.525 Å, b = 5.713 Å, c = 5.086 Å
Ag ×4 at 0.0000 0.0000 0.0000
F ×8 at 0.7500 0.8419 0.7500
Volume 40.1 Å³ per formula unit, formation energy -321 kJ/mol

Na3Ca5NbS9O36
Space group P3c1 (No. 158), 108 atoms in the conventional cell
Cell: a = 8.832 Å, c = 23.419 Å
Na ×2 at 0.3333 0.6667 0.5038
Na ×2 at 0.0000 0.0000 0.8261
Na ×2 at 0.6667 0.3333 0.1606
Ca ×2 at 0.3333 0.6667 0.3553
Ca ×2 at 0.3333 0.6667 0.6467
Ca ×2 at 0.0000 0.0000 0.6750
Ca ×2 at 0.0000 0.0000 0.9791
Ca ×2 at 0.6667 0.3333 0.0251
Nb ×2 at 0.6667 0.3333 0.3161
S ×6 at 0.6386 0.6656 0.2559
S ×6 at 0.3045 0.9887 0.5820
S ×6 at 0.9521 0.3238 0.9144
O ×6 at 0.5672 0.6876 0.3088
O ×6 at 0.1015 0.6245 0.7077
O ×6 at 0.1924 0.9359 0.6329
O ×6 at 0.7724 0.9767 0.0306
O ×6 at 0.8425 0.2912 0.9634
O ×6 at 0.4853 0.3366 0.3621
O ×6 at 0.3766 0.4902 0.4181
O ×6 at 0.3782 0.8723 0.5756
O ×6 at 0.9963 0.8104 0.7468
O ×6 at 0.9814 0.1793 0.9022
O ×6 at 0.7208 0.1700 0.0899
O ×6 at 0.6606 0.5039 0.2637
Volume 791.1 Å³ per formula unit, formation energy -11551 kJ/mol

RbTiNbO5
Space group Pnma (No. 62), 32 atoms in the conventional cell
Cell: a = 6.411 Å, b = 3.808 Å, c = 18.768 Å
Rb ×4 at 0.2907 0.2500 0.6929
Ti ×4 at 0.8158 0.2500 0.4683
Nb ×4 at 0.2654 0.2500 0.3930
O ×4 at 0.7355 0.2500 0.5777
O ×4 at 0.3414 0.2500 0.3021
O ×4 at 0.9644 0.2500 0.3817
O ×4 at 0.5656 0.2500 0.4305
O ×4 at 0.1443 0.2500 0.5090
Volume 114.6 Å³ per formula unit, formation energy -2281 kJ/mol

K3GaBr6
Space group Fm-3m (No. 225), 40 atoms in the conventional cell
Cell: a = 11.025 Å
K ×8 at 0.2500 0.2500 0.7500
K ×4 at 0.0000 0.0000 0.5000
Ga ×4 at 0.5000 0.0000 0.5000
Br ×24 at 0.7270 0.0000 0.5000
Volume 335.1 Å³ per formula unit, formation energy -1441 kJ/mol

LiV2C4O12
Space group Pc (No. 7), 38 atoms in the conventional cell
Cell: a = 8.028 Å, b = 5.659 Å, c = 11.895 Å, β = 131.85 °
Li ×2 at 0.4427 0.0681 0.2820
V ×2 at 0.4611 0.4452 0.0096
V ×2 at 0.0460 0.5225 0.0011
C ×2 at 0.4712 0.0098 0.0259
C ×2 at 0.9372 0.0198 0.9795
C ×2 at 0.9730 0.5085 0.2169
C ×2 at 0.5352 0.5056 0.2851
O ×2 at 0.5185 0.7958 0.0499
O ×2 at 0.7483 0.0166 0.9294
O ×2 at 0.0760 0.2000 0.0519
O ×2 at 0.0304 0.8388 0.9684
O ×2 at 0.4926 0.1477 0.1212
O ×2 at 0.3767 0.5377 0.1392
O ×2 at 0.7966 0.3974 0.1492
O ×2 at 0.0422 0.6047 0.1577
O ×2 at 0.7322 0.5366 0.3382
O ×2 at 0.4800 0.4332 0.3556
O ×2 at 0.1122 0.5284 0.3669
O ×2 at 0.4047 0.8772 0.4069
Volume 201.3 Å³ per formula unit, formation energy -3245 kJ/mol

Rb2HgScI6
Space group Fm-3m (No. 225), 40 atoms in the conventional cell
Cell: a = 11.872 Å
Rb ×8 at 0.7500 0.7500 0.7500
Sc ×4 at 0.0000 0.5000 0.5000
Hg ×4 at 0.0000 0.0000 0.5000
I ×24 at 0.7406 0.0000 0.5000
Volume 418.3 Å³ per formula unit, formation energy -1145 kJ/mol

Er3TaO7
Space group Cmcm (No. 63), 44 atoms in the conventional cell
Cell: a = 10.449 Å, b = 7.229 Å, c = 7.413 Å
Er ×8 at 0.2294 0.7123 0.2500
Er ×4 at 0.0000 0.0000 0.5000
Ta ×4 at 0.0000 0.5000 0.5000
O ×8 at 0.3678 0.5212 0.7500
O ×16 at 0.1298 0.6943 0.9640
O ×4 at 0.0000 0.5828 0.2500
Volume 140.0 Å³ per formula unit, formation energy -3958 kJ/mol

Al2O3
Space group P1 (No. 1), 30 atoms in the conventional cell
Cell: a = 4.950 Å, b = 5.144 Å, c = 17.090 Å, α = 81.69 °, β = 83.44 °, γ = 65.73 °
Al ×1 at 0.2666 0.3558 0.9592
Al ×1 at 0.0630 0.8939 0.9065
Al ×1 at 0.8882 0.6760 0.4835
Al ×1 at 0.7562 0.5536 0.8466
Al ×1 at 0.9562 0.4725 0.6582
Al ×1 at 0.4510 0.5149 0.5459
Al ×1 at 0.6853 0.2700 0.1925
Al ×1 at 0.1827 0.1014 0.4484
Al ×1 at 0.6205 0.2756 0.3881
Al ×1 at 0.2095 0.2408 0.2734
Al ×1 at 0.7267 0.7670 0.1539
Al ×1 at 0.2438 0.8399 0.0695
O ×1 at 0.7824 0.8615 0.8665
O ×1 at 0.0261 0.2528 0.9089
O ×1 at 0.3989 0.5726 0.8847
O ×1 at 0.8368 0.4683 0.7519
O ×1 at 0.7144 0.6256 0.5822
O ×1 at 0.3082 0.3344 0.6185
O ×1 at 0.1315 0.8364 0.5164
O ×1 at 0.7431 0.3830 0.4687
O ×1 at 0.5986 0.9408 0.4280
O ×1 at 0.2321 0.4252 0.4440
O ×1 at 0.4742 0.3723 0.2926
O ×1 at 0.0341 0.1201 0.3556
O ×1 at 0.9285 0.4434 0.2111
O ×1 at 0.4744 0.0344 0.2074
O ×1 at 0.5352 0.5768 0.1216
O ×1 at 0.0947 0.6954 0.0063
O ×1 at 0.9425 0.9747 0.1379
O ×1 at 0.4047 0.0730 0.0299
Volume 65.3 Å³ per formula unit, formation energy -1547 kJ/mol